# Relaxed crystal structures (calculated, ±0.07 eV per atom)

MgFe2Si2SbO9
Space group P1 (No. 1), 15 atoms in the conventional cell
Cell: a = 5.129 Å, b = 5.251 Å, c = 7.928 Å, α = 87.09 °, β = 78.27 °, γ = 61.85 °
Mg ×1 at 0.7976 0.5698 0.6910; neighbours 5 O at 1.95–2.31 Å
Fe ×1 at 0.3169 0.3140 0.0034; neighbours 6 O at 1.90–2.45 Å
Fe ×1 at 0.5992 0.7165 0.0408; neighbours 6 O at 1.77–2.53 Å
Si ×1 at 0.5250 0.3693 0.3644; neighbours 4 O at 1.57–1.68 Å
Si ×1 at 0.8678 0.7094 0.3486; neighbours 4 O at 1.56–1.69 Å
Sb ×1 at 0.1098 0.9432 0.7359; neighbours 3 O at 1.94–1.98 Å
O ×1 at 0.4088 0.6293 0.8501; neighbours 1 Sb at 1.98 Å, 1 Mg at 2.02 Å, 2 Fe at 2.13–2.18 Å
O ×1 at 0.0297 0.3002 0.8477; neighbours 1 Sb at 1.94 Å, 1 Mg at 1.95 Å, 2 Fe at 2.13–2.53 Å
O ×1 at 0.7462 0.9054 0.8284; neighbours 1 Sb at 1.96 Å, 1 Mg at 2.00 Å, 2 Fe at 2.10–2.45 Å
O ×1 at 0.5726 0.3932 0.1633; neighbours 1 Si at 1.57 Å, 2 Fe at 1.96–2.18 Å
O ×1 at 0.9406 0.6659 0.1479; neighbours 1 Si at 1.56 Å, 2 Fe at 2.00–2.10 Å
O ×1 at 0.3040 0.0318 0.1605; neighbours 2 Fe at 1.77–1.90 Å
O ×1 at 0.6726 0.5435 0.4523; neighbours 2 Si at 1.68 Å, 1 Mg at 2.15 Å
O ×1 at 0.1547 0.5423 0.4516; neighbours 2 Si at 1.67 Å, 1 Mg at 2.31 Å
O ×1 at 0.6755 0.0413 0.4311; neighbours 2 Si at 1.63 Å
Volume 184.1 Å³ per formula unit, formation energy -33.48 eV per formula unit

MgCoPO5
Space group P-1 (No. 2), 16 atoms in the conventional cell
Cell: a = 5.229 Å, b = 5.445 Å, c = 6.702 Å, α = 106.15 °, β = 106.27 °, γ = 97.74 °
Mg ×2 at 0.2497 0.6225 0.7340; neighbours 6 O at 1.99–2.28 Å
Co ×1 at 0.0000 0.0000 0.5000; neighbours 6 O at 1.78–2.17 Å
Co ×1 at 0.0000 0.0000 0.0000; neighbours 6 O at 1.79–2.12 Å
P ×2 at 0.6704 0.3888 0.7557; neighbours 4 O at 1.53–1.56 Å
O ×2 at 0.7636 0.2761 0.9415; neighbours 1 P at 1.53 Å, 1 Mg at 2.11 Å, 1 Co at 2.12 Å
O ×2 at 0.8616 0.3546 0.6132; neighbours 1 P at 1.56 Å, 2 Mg at 2.13–2.28 Å, 1 Co at 2.17 Å
O ×2 at 0.6296 0.7286 0.3876; neighbours 1 P at 1.53 Å, 1 Co at 2.07 Å, 1 Mg at 2.11 Å
O ×2 at 0.3316 0.3184 0.1530; neighbours 1 P at 1.54 Å, 1 Mg at 2.05 Å, 1 Co at 2.07 Å
O ×2 at 0.9097 0.0638 0.2450; neighbours 2 Co at 1.78 Å, 1 Mg at 1.99 Å
Volume 85.6 Å³ per formula unit, formation energy -18.48 eV per formula unit

Sr4Ni3La4CrO15
Space group P2/m (No. 10), 27 atoms in the conventional cell
Cell: a = 7.502 Å, b = 3.799 Å, c = 12.709 Å, β = 90.32 °
Sr ×2 at 0.9972 0.5000 0.3511; neighbours 7 O at 2.37–2.75 Å
Sr ×2 at 0.2438 0.0000 0.8588; neighbours 9 O at 2.46–2.79 Å
La ×2 at 0.7572 0.0000 0.8623; neighbours 9 O at 2.41–2.67 Å
La ×2 at 0.4995 0.5000 0.3599; neighbours 9 O at 2.47–2.75 Å
Cr ×1 at 0.5000 0.5000 0.0000; neighbours 6 O at 1.85–2.11 Å
Ni ×2 at 0.7546 0.0000 0.4997; neighbours 5 O at 1.91–2.20 Å
Ni ×1 at 0.0000 0.5000 0.0000; neighbours 6 O at 1.90–2.10 Å
O ×2 at 0.7764 0.5000 0.5031; neighbours 2 Ni at 1.91 Å, 2 Sr at 2.51–2.55 Å, 2 La at 2.71–2.75 Å
O ×2 at 0.7410 0.0000 0.6727; neighbours 1 Ni at 2.20 Å, 3 La at 2.41–2.65 Å, 2 Sr at 2.75 Å
O ×2 at 0.0190 0.5000 0.1652; neighbours 1 Ni at 2.10 Å, 3 Sr at 2.37–2.75 Å, 2 La at 2.56 Å
O ×1 at 0.0000 0.0000 0.0000; neighbours 2 Ni at 1.90 Å, 2 La at 2.52 Å, 2 Sr at 2.57 Å
O ×2 at 0.2532 0.5000 0.9980; neighbours 1 Cr at 1.85 Å, 1 Ni at 1.90 Å, 2 Sr at 2.60 Å, 2 La at 2.60 Å
O ×2 at 0.2546 0.0000 0.6657; neighbours 1 Ni at 2.10 Å, 3 Sr at 2.46–2.69 Å, 2 La at 2.67 Å
O ×1 at 0.5000 0.0000 0.5000; neighbours 2 Ni at 1.91 Å, 4 La at 2.60 Å
O ×2 at 0.4879 0.5000 0.1655; neighbours 1 Cr at 2.11 Å, 3 La at 2.47–2.67 Å, 2 Sr at 2.79 Å
O ×1 at 0.5000 0.0000 0.0000; neighbours 2 Cr at 1.90 Å, 2 La at 2.61 Å, 2 Sr at 2.62 Å
Volume 362.3 Å³ per formula unit, formation energy -76.11 eV per formula unit

YPaRu2
Space group Fm-3m (No. 225), 16 atoms in the conventional cell
Cell: a = 6.802 Å
Y ×4 at 0.0000 0.0000 0.5000; neighbours 8 Ru at 2.95 Å, 6 Pa at 3.40 Å
Pa ×4 at 0.5000 0.0000 0.5000; neighbours 8 Ru at 2.95 Å, 6 Y at 3.40 Å, 12 Pa at 4.81 Å
Ru ×8 at 0.7500 0.2500 0.2500; neighbours 4 Y at 2.95 Å, 4 Pa at 2.95 Å, 6 Ru at 3.40 Å
Volume 78.7 Å³ per formula unit, formation energy -1.62 eV per formula unit
Same arrangement of atoms: LuPd2Zn, HoThOs2, LuHfRh2, TbRh2Ga